# Crystal structures (calculated, ±1.2 kcal/mol per atom)

### CdNi2O4
Space group I4_1/amd (No. 141), 28 atoms in the conventional cell, origin choice 2
Cell: a = 5.708 Å, c = 9.288 Å
Cd ×4 at 0.5000 0.7500 0.8750
Ni ×8 at 0.5000 0.5000 0.5000
O ×16 at 0.2846 0.2500 0.5222
Volume 75.7 Å³ per formula unit, formation energy −179 kcal/mol
Same arrangement of atoms: CaNi2O4, YV2S4, MgMn2S4, HgMn2O4

### Li7CoMn4O12
Space group Cm (No. 8), 48 atoms in the conventional cell
Cell: a = 9.622 Å, b = 2.819 Å, c = 15.532 Å, β = 97.36 °
Li ×2 at 0.2375 0.5000 0.0748
Li ×2 at 0.2571 0.0000 0.2576
Li ×2 at 0.2698 0.5000 0.4314
Li ×2 at 0.2605 0.0000 0.5955
Li ×2 at 0.2283 0.5000 0.7394
Li ×2 at 0.2391 0.0000 0.9033
Li ×2 at 0.0010 0.0000 0.6657
Mn ×2 at 0.4877 0.5000 0.9928
Mn ×2 at 0.0207 0.5000 0.5126
Mn ×2 at 0.4909 0.0000 0.1640
Mn ×2 at 0.0144 0.0000 0.3398
Co ×2 at 0.4815 0.0000 0.8109
O ×2 at 0.1045 0.5000 0.9655
O ×2 at 0.0968 0.0000 0.1172
O ×2 at 0.1227 0.5000 0.2956
O ×2 at 0.1300 0.0000 0.4674
O ×2 at 0.1216 0.5000 0.6149
O ×2 at 0.1154 0.0000 0.7942
O ×2 at 0.3808 0.5000 0.2055
O ×2 at 0.4043 0.0000 0.3820
O ×2 at 0.4023 0.5000 0.5388
O ×2 at 0.3700 0.0000 0.7121
O ×2 at 0.3880 0.5000 0.8855
O ×2 at 0.3751 0.0000 0.0334
Volume 208.9 Å³ per formula unit, formation energy −1137 kcal/mol

### CaFeMoO6
Space group Pc (No. 7), 18 atoms in the conventional cell
Cell: a = 5.347 Å, b = 6.068 Å, c = 8.959 Å, β = 126.20 °
Ca ×2 at 0.7549 0.8822 0.7518
Fe ×2 at 0.9543 0.6805 0.5074
Mo ×2 at 0.4923 0.6632 0.0215
O ×2 at 0.2977 0.0928 0.5101
O ×2 at 0.7176 0.6120 0.9322
O ×2 at 0.7378 0.9068 0.4777
O ×2 at 0.3545 0.4154 0.0557
O ×2 at 0.8241 0.2831 0.7573
O ×2 at 0.1036 0.6512 0.7389
Volume 117.3 Å³ per formula unit, formation energy −420 kcal/mol

### Lu2CoAl3
Space group P6_3/mmc (No. 194), 12 atoms in the conventional cell
Cell: a = 5.399 Å, c = 8.470 Å
Lu ×4 at 0.6667 0.3333 0.9442
Al ×6 at 0.8366 0.6733 0.2500
Co ×2 at 0.0000 0.0000 0.0000
Volume 106.9 Å³ per formula unit, formation energy −75 kcal/mol
Same arrangement of atoms: Mn2Cu3Ge, Ti2Ni3Si, W2Ni3Si, U2OsAl3

### As2Te4I2O
Space group P1 (No. 1), 9 atoms in the conventional cell
Cell: a = 6.698 Å, b = 6.753 Å, c = 8.122 Å, α = 90.74 °, β = 106.59 °, γ = 119.59 °
Te ×1 at 0.9029 0.7839 0.2308
Te ×1 at 0.1993 0.2461 0.7369
Te ×1 at 0.5655 0.9076 0.8137
Te ×1 at 0.8642 0.5560 0.7716
As ×1 at 0.2740 0.5863 0.9528
As ×1 at 0.5961 0.2800 0.9443
I ×1 at 0.3827 0.1324 0.2966
I ×1 at 0.0637 0.4878 0.3600
O ×1 at 0.8298 0.8590 0.4106
Volume 300.9 Å³ per formula unit, formation energy −8 kcal/mol

### Li3Co2P5O16
Space group P2/c (No. 13), 52 atoms in the conventional cell
Cell: a = 4.957 Å, b = 6.816 Å, c = 17.916 Å, β = 92.75 °
Li ×4 at 0.7621 0.3235 0.5339
Li ×2 at 0.0000 0.9866 0.7500
Co ×4 at 0.7659 0.8251 0.5892
P ×4 at 0.2374 0.5337 0.6243
P ×2 at 0.5000 0.2396 0.2500
P ×4 at 0.7243 0.8730 0.4133
O ×4 at 0.4349 0.0820 0.9300
O ×4 at 0.6778 0.1282 0.2006
O ×4 at 0.6957 0.6173 0.7948
O ×4 at 0.8750 0.0224 0.3693
O ×4 at 0.0605 0.5492 0.8924
O ×4 at 0.8846 0.7950 0.4813
O ×4 at 0.6901 0.6857 0.3572
O ×4 at 0.4139 0.3766 0.0680
Volume 302.3 Å³ per formula unit, formation energy −1433 kcal/mol